## Lowest-energy products of mixtures of solids, 0 K (computed, from a machine-learned potential)

CaTe + Cr: no products of lower energy found

ZrO2 + Bi2O3: no products of lower energy found

## CaT2Te4 (I-42d), T = La, Ce, Pr and Nd (±0.03 eV per atom)

CaLa2Te4: a 9.522 Å; c 9.672 Å; energy of formation −12.84 eV per formula unit. CaCe2Te4: a 9.466 Å; c 9.599 Å; energy of formation −12.45 eV per formula unit. CaPr2Te4: a 9.419 Å; c 9.539 Å; energy of formation −12.27 eV per formula unit. CaNd2Te4: a 9.395 Å; c 9.502 Å; energy of formation −12.20 eV per formula unit.

## CaTeO4 polymorphs (±4 kJ/mol)

A) Pccn, 92.0 Å³ per formula unit, relative energy 77.4 kJ/mol
   Ca: 8 O at 2.32–2.81 Å
   Te: 5 O at 1.81–2.01 Å
   O: 1 Te at 1.82 Å, 2 Ca at 2.32–2.53 Å
   O: 1 Te at 1.86 Å, 3 Ca at 2.40–2.49 Å
   O: 1 Te at 1.81 Å, 2 Ca at 2.32–2.75 Å
   O: 2 Te at 1.92–2.01 Å, 1 Ca at 2.81 Å
B) Pbcn, 81.8 Å³ per formula unit, relative energy 0.0 kJ/mol
   Ca: 6 O at 2.34–2.40 Å
   Te: 6 O at 1.84–2.01 Å
   O: 1 Te at 1.84 Å, 2 Ca at 2.34–2.40 Å
   O: 2 Te at 1.95–2.01 Å, 1 Ca at 2.39 Å

## Lowest-energy products of mixtures of solids, 0 K

CaTe + Ce: no products of lower energy found
3 MnSe + 2 Gd → 3 Mn + Gd2Se3   −490 ± 30 kJ/mol
Sm2Se3 + 2 Rb → Rb2Se + 2 SmSe   −183 ± 30 kJ/mol
Pr2S3 + Cd: no products of lower energy found

## Solid-state reactions, energies at 0 K

3 CaTe + 2 ScN -> Ca3N2 + Sc2Te3   824 ± 30 kJ/mol
MgCl2 + SrO -> MgO + SrCl2   -204 ± 8 kJ/mol

## Lowest-energy products of mixtures of solids, 0 K

CaTe + Na2Te: no products of lower energy found
SrSe + Tb2Se3 → SrTb2Se4   -2 ± 5 kcal/mol
TaCl5 + CoCl2: no products of lower energy found
AsF3 + Ru: no products of lower energy found

## Solid-state reactions, energies at 0 K

CaTe + ZnS = CaS + ZnTe
Formation energies (eV): CaTe −3.79; ZnS −2.09; CaS −4.93; ZnTe −1.21.
ΔE = 1×(−4.93) + 1×(−1.21) − 1×(−3.79) − 1×(−2.09) = −0.26 ± 0.12 eV

MgF2 + SrBr2 = MgBr2 + SrF2
Formation energies (eV): MgF2 −11.684; SrBr2 −7.359; MgBr2 −5.306; SrF2 −12.767.
ΔE = 1×(−5.306) + 1×(−12.767) − 1×(−11.684) − 1×(−7.359) ≈ 0.97 ± 0.04 eV

3 CaO + 2 ScF3 = 3 CaF2 + Sc2O3
Formation energies (eV): CaO −6.584; ScF3 −17.129; CaF2 −12.776; Sc2O3 −19.925.
ΔE = 3×(−12.776) + 1×(−19.925) − 3×(−6.584) − 2×(−17.129) ≈ −4.24 ± 0.2 eV

2 NaBr + BaTe = Na2Te + BaBr2
Formation energies (eV): NaBr −3.68; BaTe −4.20; Na2Te −3.33; BaBr2 −7.75.
ΔE = 1×(−3.33) + 1×(−7.75) − 2×(−3.68) − 1×(−4.20) = 0.48 ± 0.18 eV

Al2O3 + 2 GdN = 2 AlN + Gd2O3
Formation energies (eV): Al2O3 −17.463; GdN −3.496; AlN −3.260; Gd2O3 −19.061.
ΔE = 2×(−3.260) + 1×(−19.061) − 1×(−17.463) − 2×(−3.496) ≈ −1.13 ± 0.3 eV

2 Ca3N2 + 3 HfS2 = 6 CaS + Hf3N4
Formation energies (eV): Ca3N2 −4.2157; HfS2 −5.3387; CaS −4.9252; Hf3N4 −12.3438.
ΔE = 6×(−4.9252) + 1×(−12.3438) − 2×(−4.2157) − 3×(−5.3387) ≈ −17.45 ± 0.6 eV

4 GdN + 3 ZrO2 = 2 Gd2O3 + Zr3N4
Formation energies (eV): GdN −3.4964; ZrO2 −11.3988; Gd2O3 −19.0610; Zr3N4 −11.7838.
ΔE = 2×(−19.0610) + 1×(−11.7838) − 4×(−3.4964) − 3×(−11.3988) ≈ −1.72 ± 0.6 eV

3 CsCl + LuI3 = 3 CsI + LuCl3
Formation energies (eV): CsCl −4.601; LuI3 −5.780; CsI −3.609; LuCl3 −9.879.
ΔE = 3×(−3.609) + 1×(−9.879) − 3×(−4.601) − 1×(−5.780) ≈ −1.12 ± 0.07 eV

3 CaTe + 2 GaCl3 → 3 CaCl2 + Ga2Te3
Formation energies (eV): CaTe -3.788; GaCl3 -5.411; CaCl2 -8.300; Ga2Te3 -2.044.
ΔE = 3×(-8.300) + 1×(-2.044) − 3×(-3.788) − 2×(-5.411) ≈ -4.76 ± 0.4 eV

3 MgS + 2 YI3 → 3 MgI2 + Y2S3
Formation energies (eV): MgS -3.491; YI3 -6.544; MgI2 -3.808; Y2S3 -12.183.
ΔE = 3×(-3.808) + 1×(-12.183) − 3×(-3.491) − 2×(-6.544) ≈ -0.05 ± 0.3 eV

CaTe + ZnSe -> CaSe + ZnTe
Formation energies (kJ/mol): CaTe −366; ZnSe −178; CaSe −447; ZnTe −117.
ΔE = 1×(−447) + 1×(−117) − 1×(−366) − 1×(−178) = −20 ± 12 kJ/mol

4 AlI3 + 3 HfTe2 -> 2 Al2Te3 + 3 HfI4
Formation energies (kJ/mol): AlI3 −302.9; HfTe2 −286.6; Al2Te3 −272.8; HfI4 −496.3.
ΔE = 2×(−272.8) + 3×(−496.3) − 4×(−302.9) − 3×(−286.6) ≈ 37 ± 70 kJ/mol

AlI3 + NdBr3 -> AlBr3 + NdI3
Formation energies (kJ/mol): AlI3 −302.9; NdBr3 −841.7; AlBr3 −497.3; NdI3 −593.9.
ΔE = 1×(−497.3) + 1×(−593.9) − 1×(−302.9) − 1×(−841.7) ≈ 53 ± 6 kJ/mol

3 CaS + 2 NdBr3 -> 3 CaBr2 + Nd2S3
Formation energies (kJ/mol): CaS −475; NdBr3 −842; CaBr2 −672; Nd2S3 −1168.
ΔE = 3×(−672) + 1×(−1168) − 3×(−475) − 2×(−842) = −75 ± 30 kJ/mol

## AlTeCl7 polymorphs (±6 kJ/mol)

1) P2_1/c, 258.7 Å³ per formula unit, relative energy 0.8 kJ/mol
   Al: 4 Cl at 2.10–2.15 Å
   Te: 3 Cl at 2.29 Å
   Cl: 0 to 1 Al at 2.10–2.15 Å, 0 to 1 Te at 2.29 Å
2) P-1, 252.2 Å³ per formula unit, relative energy 0.0 kJ/mol
   Al: 4 Cl at 2.09–2.16 Å
   Te: 3 Cl at 2.28–2.30 Å
   Cl: 0 to 1 Te at 2.28–2.30 Å, 0 to 1 Al at 2.09–2.16 Å